Crystal structures (computed, ±0.05 eV/atom)

CrN2
Space group P1 (No. 1), 12 atoms in the conventional cell
Cell: a = 5.384 Å, b = 5.455 Å, c = 8.076 Å, α = 75.74 °, β = 75.35 °, γ = 63.06 °
Cr ×1 at 0.9384 0.9214 0.4642; neighbours 5 N at 1.66–2.05 Å
Cr ×1 at 0.2218 0.2170 0.4510; neighbours 4 N at 1.70–1.80 Å
Cr ×1 at 0.0762 0.0950 0.0825; neighbours 4 N at 1.67–1.86 Å
Cr ×1 at 0.7684 0.7925 0.9408; neighbours 4 N at 1.62–1.88 Å
N ×1 at 0.9301 0.9127 0.7193; neighbours 1 N at 1.21 Å, 2 Cr at 1.88–2.04 Å
N ×1 at 0.1333 0.1096 0.2914; neighbours 3 Cr at 1.78–1.91 Å
N ×1 at 0.8664 0.9132 0.0647; neighbours 2 Cr at 1.62–1.86 Å
N ×1 at 0.3984 0.9451 0.9622; neighbours 2 Cr at 1.70–1.76 Å
N ×1 at 0.9274 0.4204 0.9827; neighbours 2 Cr at 1.67–1.79 Å
N ×1 at 0.0639 0.0447 0.6366; neighbours 1 N at 1.21 Å, 2 Cr at 1.80–2.05 Å
N ×1 at 0.5961 0.0624 0.4540; neighbours 2 Cr at 1.66–1.80 Å
N ×1 at 0.0796 0.5659 0.4505; neighbours 2 Cr at 1.70–1.75 Å
Volume 50.5 Å³ per formula unit, formation energy 0.385 eV/atom

---

CrN2
Space group I4/mmm (No. 139), 18 atoms in the conventional cell
Cell: a = 6.588 Å, c = 5.051 Å
Cr ×2 at 0.0000 0.0000 0.5000; neighbours 6 N at 1.97–1.99 Å
Cr ×4 at 0.0000 0.5000 0.2500; neighbours 4 N at 1.81 Å, 2 Cr at 2.53 Å
N ×8 at 0.1977 0.5000 0.0000; neighbours 3 Cr at 1.81–1.99 Å
N ×4 at 0.5000 0.5000 0.3907; neighbours 1 N at 1.10 Å, 1 Cr at 1.97 Å
Volume 36.5 Å³ per formula unit, formation energy 0.054 eV/atom

---

CrN2
Space group P6_2 (No. 171), 9 atoms in the conventional cell
Cell: a = 5.500 Å, c = 6.026 Å
Cr ×3 at 0.5000 0.0000 0.6722; neighbours 4 N at 1.65–1.82 Å
N ×6 at 0.7983 0.2262 0.4972; neighbours 2 Cr at 1.65–1.82 Å
Volume 52.6 Å³ per formula unit, formation energy 0.518 eV/atom